Bond lengths by coordination number (calculated)

bond: Co(IV)–F, Rh(IV)–F, Ir(IV)–F
neighbours: 6, 6, 6
average length, median (Å): 1.78, 1.90, 1.94
average length, middle 80% (Å): 1.74–1.94, 1.90–1.91, 1.93–1.94
crystals: 8, 10, 5
example: ZnCoF6, SrRhF6, BaIrF6


- Co–O: neighbours 4, average length, median 1.94 Å, average length, middle 80% 1.82–1.99 Å, crystals 655, example Na8MgCo2O8
- Rh–O: neighbours 4, average length, median 2.02 Å, average length, middle 80% 1.90–2.05 Å, crystals 4, example CaNd4Rh4O12
- Ir–O: neighbours 4, average length, median 1.92 Å, average length, middle 80% 1.91–2.06 Å, crystals 15, example K3LiIrO4


| bond | neighbours | average length, median (Å) | average length, middle 80% (Å) | crystals | example |
| --- | --- | --- | --- | --- | --- |
| Co–O | 6 | 1.93 | 1.88–2.12 | 3165 | LiCoCrO4 |
| Rh–O | 6 | 2.03 | 1.99–2.07 | 170 | ScRhO3 |
| Ir–O | 6 | 1.99 | 1.94–2.04 | 214 | Ca2CuIrO6 |